Crystal structures (calculated, from a machine-learned potential, ±1.2 kcal/mol per atom)

### AuHgTl2
Space group Amm2 (No. 38), 8 atoms in the conventional cell
Cell: a = 4.198 Å, b = 3.990 Å, c = 11.365 Å
Tl ×2 at 0.5000 0.0000 0.3981
Tl ×2 at 0.0000 0.0000 0.0938
Hg ×2 at 0.5000 0.5000 0.1692
Au ×2 at 0.0000 0.5000 0.3401
Volume 95.2 Å³ per formula unit, formation energy 3 kcal/mol

### Na3FeS2O8F2
Space group Pbcn (No. 60), 64 atoms in the conventional cell
Cell: a = 8.769 Å, b = 13.900 Å, c = 6.573 Å
Na ×8 at 0.1684 0.4039 0.5169
Na ×4 at 0.5000 0.5463 0.7500
Fe ×4 at 0.5000 0.3049 0.7500
S ×8 at 0.1926 0.3575 0.9995
O ×8 at 0.9466 0.3001 0.4507
O ×8 at 0.2679 0.3883 0.1841
O ×8 at 0.1441 0.4384 0.8742
O ×8 at 0.2066 0.2070 0.3780
F ×8 at 0.4294 0.4043 0.5740
Volume 200.3 Å³ per formula unit, formation energy -777 kcal/mol

### Cs3PO4
Space group Pnma (No. 62), 32 atoms in the conventional cell
Cell: a = 12.120 Å, b = 8.828 Å, c = 6.398 Å
Cs ×4 at 0.9231 0.7500 0.3570
Cs ×8 at 0.1451 0.0074 0.1834
P ×4 at 0.6127 0.7500 0.7281
O ×8 at 0.1060 0.6057 0.6351
O ×4 at 0.2227 0.7500 0.8959
O ×4 at 0.4842 0.2500 0.4307
Volume 171.1 Å³ per formula unit, formation energy -455 kcal/mol

### BaZnVF7
Space group P2_1/c (No. 14), 40 atoms in the conventional cell
Cell: a = 5.551 Å, b = 9.857 Å, c = 9.508 Å, β = 92.90 °
Ba ×4 at 0.7397 0.3176 0.5014
V ×4 at 0.8040 0.6122 0.1892
Zn ×4 at 0.3039 0.3995 0.1879
F ×4 at 0.8914 0.4429 0.8791
F ×4 at 0.6338 0.0540 0.6270
F ×4 at 0.5207 0.7059 0.2456
F ×4 at 0.1113 0.4594 0.6336
F ×4 at 0.7432 0.8073 0.5031
F ×4 at 0.9765 0.7801 0.2516
F ×4 at 0.6121 0.9582 0.1248
Volume 129.9 Å³ per formula unit, formation energy -776 kcal/mol